## Relaxed crystal structure (computed, ±0.7 kcal/mol per atom)

Li7Mn5O12
Space group P1 (No. 1), 24 atoms in the conventional cell
Cell: a = 5.085 Å, b = 5.860 Å, c = 7.597 Å, α = 77.50 °, β = 75.37 °, γ = 71.61 °
Li ×1 at 0.4940 0.1735 0.8425
Li ×1 at 0.4963 0.9975 0.4930
Li ×1 at 0.5027 0.8337 0.1574
Li ×1 at 0.5035 0.6589 0.8445
Li ×1 at 0.5021 0.4917 0.5005
Li ×1 at 0.5120 0.3473 0.1659
Li ×1 at 0.0009 0.5018 0.0007
Mn ×1 at 0.9930 0.0044 0.0018
Mn ×1 at 0.0013 0.1697 0.3284
Mn ×1 at 0.9992 0.8297 0.6708
Mn ×1 at 0.9955 0.6611 0.3285
Mn ×1 at 0.0099 0.3342 0.6691
O ×1 at 0.7709 0.3185 0.9057
O ×1 at 0.7952 0.1625 0.5846
O ×1 at 0.7452 0.0071 0.2310
O ×1 at 0.7815 0.8488 0.9107
O ×1 at 0.7663 0.6406 0.5793
O ×1 at 0.7786 0.4920 0.2596
O ×1 at 0.2364 0.0222 0.7612
O ×1 at 0.2087 0.8361 0.4174
O ×1 at 0.2260 0.6890 0.0870
O ×1 at 0.2172 0.5029 0.7389
O ×1 at 0.2514 0.3237 0.4351
O ×1 at 0.2122 0.1530 0.0864
Volume 205.5 Å³ per formula unit, formation energy -1203 kcal/mol

* * *

## Relaxed crystal structures

### CsB5O8
Space group P2_1/c (No. 14), 56 atoms in the conventional cell
Cell: a = 7.098 Å, b = 9.522 Å, c = 11.307 Å, β = 116.66 °
Cs ×4 at 0.3016 0.9895 0.2172
B ×4 at 0.5327 0.7565 0.5207
B ×4 at 0.2752 0.9045 0.8740
B ×4 at 0.1333 0.4124 0.1800
B ×4 at 0.8557 0.8129 0.5106
B ×4 at 0.1678 0.7159 0.9791
O ×4 at 0.9366 0.2165 0.4347
O ×4 at 0.2601 0.2982 0.9201
O ×4 at 0.8668 0.1447 0.0878
O ×4 at 0.7501 0.6403 0.8811
O ×4 at 0.0765 0.6077 0.8752
O ×4 at 0.7515 0.5186 0.7042
O ×4 at 0.3927 0.8111 0.5581
O ×4 at 0.5258 0.3443 0.5773
Volume 170.7 Å³ per formula unit, formation energy -877 kcal/mol

---

### Li7Y7Zr9S32
Space group P1 (No. 1), 55 atoms in the conventional cell
Cell: a = 7.599 Å, b = 7.659 Å, c = 24.877 Å, α = 82.47 °, β = 82.17 °, γ = 61.15 °
Li ×1 at 0.6937 0.6810 0.9351
Li ×1 at 0.0051 0.9969 0.9997
Li ×1 at 0.4324 0.4414 0.6879
Li ×1 at 0.4988 0.5037 0.5002
Li ×1 at 0.9385 0.9355 0.1878
Li ×1 at 0.1820 0.1870 0.4410
Li ×1 at 0.2543 0.2501 0.2488
Y ×1 at 0.9614 0.4747 0.5957
Y ×1 at 0.2173 0.7184 0.8422
Y ×1 at 0.4638 0.9727 0.5961
Y ×1 at 0.2183 0.7197 0.3440
Y ×1 at 0.7191 0.2189 0.3440
Y ×1 at 0.9738 0.4668 0.0919
Y ×1 at 0.4751 0.9658 0.0927
Zr ×1 at 0.3521 0.3387 0.9671
Zr ×1 at 0.2178 0.2125 0.8415
Zr ×1 at 0.7256 0.2118 0.8407
Zr ×1 at 0.8409 0.8466 0.4704
Zr ×1 at 0.0863 0.0975 0.7200
Zr ×1 at 0.9580 0.9690 0.5967
Zr ×1 at 0.5976 0.5931 0.2190
Zr ×1 at 0.7192 0.7200 0.3447
Zr ×1 at 0.4747 0.4671 0.0930
S ×1 at 0.9128 0.3853 0.7856
S ×1 at 0.3806 0.9308 0.7813
S ×1 at 0.0585 0.5045 0.9059
S ×1 at 0.5243 0.0505 0.9025
S ×1 at 0.5351 0.5057 0.9043
S ×1 at 0.2600 0.2754 0.6629
S ×1 at 0.4106 0.3862 0.7864
S ×1 at 0.8982 0.9291 0.7814
S ×1 at 0.0253 0.0469 0.9012
S ×1 at 0.7870 0.7978 0.6541
S ×1 at 0.1323 0.6815 0.5322
S ×1 at 0.6723 0.1393 0.5319
S ×1 at 0.7942 0.2649 0.6585
S ×1 at 0.2527 0.8057 0.6595
S ×1 at 0.0190 0.0202 0.4099
S ×1 at 0.1402 0.1493 0.5381
S ×1 at 0.8954 0.8957 0.2853
S ×1 at 0.6615 0.6736 0.5290
S ×1 at 0.4192 0.4192 0.2771
S ×1 at 0.5416 0.5426 0.4022
S ×1 at 0.8876 0.4281 0.2809
S ×1 at 0.4293 0.8847 0.2803
S ×1 at 0.5495 0.0109 0.4065
S ×1 at 0.7648 0.3009 0.1551
S ×1 at 0.3058 0.7578 0.1550
S ×1 at 0.0084 0.5538 0.4070
S ×1 at 0.7762 0.7662 0.1581
S ×1 at 0.6504 0.6436 0.0334
S ×1 at 0.1763 0.1635 0.0255
S ×1 at 0.2962 0.2904 0.1506
S ×1 at 0.6421 0.1758 0.0297
S ×1 at 0.1865 0.6313 0.0284
Volume 1252.7 Å³ per formula unit, formation energy -2465 kcal/mol

---

### ZrTe2Br5
Space group C2/m (No. 12), 32 atoms in the conventional cell
Cell: a = 13.175 Å, b = 11.231 Å, c = 9.482 Å, β = 130.70 °
Zr ×4 at 0.0000 0.1866 0.5000
Te ×4 at 0.0000 0.6671 0.0000
Te ×4 at 0.5688 0.0000 0.8713
Br ×8 at 0.8190 0.6674 0.4013
Br ×8 at 0.0938 0.8360 0.8401
Br ×4 at 0.3344 0.5000 0.4203
Volume 265.9 Å³ per formula unit, formation energy -189 kcal/mol